# Lowest-energy products of mixtures of solids, 0 K (computed, from a machine-learned potential)

3 GeS2 + 6 Fe → 2 FeGe + 2 FeS + Fe2GeS4
Formation energies (kcal/mol): GeS2 -30; Fe 0; FeGe -3; FeS -21; Fe2GeS4 -81.
ΔE = 2×(-3) + 2×(-21) + 1×(-81) − 3×(-30) − 6×(0) = -39 ± 12 kcal/mol

5 Cs2O + 2 Np → 8 Cs + NpO2 + Cs2NpO3
Formation energies (kcal/mol): Cs2O -81; Np 0; Cs 0; NpO2 -254; Cs2NpO3 -351.
ΔE = 8×(0) + 1×(-254) + 1×(-351) − 5×(-81) − 2×(0) = -200 ± 8 kcal/mol

Nb2O5 + W: no products of lower energy found

RhCl3 + La → Rh + LaCl3
Formation energies (kcal/mol): RhCl3 -74; La 0; Rh 0; LaCl3 -257.
ΔE = 1×(0) + 1×(-257) − 1×(-74) − 1×(0) = -183 ± 2 kcal/mol

EuBr3 + RuBr3: no products of lower energy found

PbI2 + SnI2: no products of lower energy found

DyF3 + ThF4: no products of lower energy found

PuTe2 + Sb2Te3: no products of lower energy found

3 GeTe + 2 Ho → 3 Ge + Ho2Te3
Formation energies (kcal/mol): GeTe -3; Ho 0; Ge 0; Ho2Te3 -190.
ΔE = 3×(0) + 1×(-190) − 3×(-3) − 2×(0) = -181 ± 7 kcal/mol

3 PtCl2 + 2 Ce → 3 Pt + 2 CeCl3
Formation energies (kcal/mol): PtCl2 -31.7; Ce 0.0; Pt 0.0; CeCl3 -253.0.
ΔE = 3×(0.0) + 2×(-253.0) − 3×(-31.7) − 2×(0.0) ≈ -411 ± 5 kcal/mol

---

CoCl2 + NbCl5: no products of lower energy found
PtO2 + HfO2: no products of lower energy found

---

La2Te3 + Y2Te3: no products of lower energy found
Hg2F2 + 2 RuF4 = 2 HgF2 + 2 RuF3   -88 ± 10 kJ/mol

---

AgBr + SbBr3: no products of lower energy found
CeS2 + PbS: no products of lower energy found